Crystal structure (calculated, machine-learned potential, ±0.7 kcal/mol per atom)

CrP3O9
Space group Cc (No. 9), 52 atoms in the conventional cell
Cell: a = 12.989 Å, b = 6.390 Å, c = 9.313 Å, β = 126.60 °
Cr ×4 at 0.7501 0.2380 0.9995; neighbours 6 O at 1.95–1.97 Å
P ×4 at 0.6119 0.5853 0.6752; neighbours 4 O at 1.48–1.58 Å
P ×4 at 0.8859 0.1025 0.8209; neighbours 4 O at 1.48–1.57 Å
P ×4 at 0.4924 0.9493 0.7347; neighbours 4 O at 1.48–1.58 Å
O ×4 at 0.2768 0.3860 0.3322; neighbours 1 P at 1.49 Å, 1 Cr at 1.95 Å
O ×4 at 0.6082 0.0367 0.9015; neighbours 1 P at 1.48 Å, 1 Cr at 1.97 Å
O ×4 at 0.3694 0.4634 0.6812; neighbours 1 P at 1.48 Å, 1 Cr at 1.95 Å
O ×4 at 0.4022 0.9059 0.0879; neighbours 1 P at 1.48 Å, 1 Cr at 1.95 Å
O ×4 at 0.6465 0.5293 0.3370; neighbours 1 P at 1.48 Å, 1 Cr at 1.97 Å
O ×4 at 0.7181 0.6523 0.6678; neighbours 1 P at 1.48 Å, 1 Cr at 1.97 Å
O ×4 at 0.4143 0.1703 0.2888; neighbours 2 P at 1.57 Å
O ×4 at 0.5260 0.7805 0.6443; neighbours 2 P at 1.58 Å
O ×4 at 0.0160 0.0534 0.0069; neighbours 2 P at 1.57 Å
Volume 155.1 Å³ per formula unit, formation energy −732 kcal/mol